# Relaxed crystal structure (calculated, ±0.03 eV per atom)

### KEr3F10
Space group R-3m (No. 166), 336 atoms in the conventional cell
Cell: a = 8.108 Å, c = 79.507 Å
K ×6 at 0.0000 0.0000 0.1875
K ×6 at 0.0000 0.0000 0.3539
K ×6 at 0.0000 0.0000 0.0625
K ×6 at 0.3333 0.6667 0.2276
Er ×18 at 0.1599 0.3198 0.1449
Er ×18 at 0.3453 0.1727 0.2282
Er ×18 at 0.0145 0.5072 0.3549
Er ×18 at 0.1598 0.8402 0.2716
F ×36 at 0.3303 0.3290 0.2499
F ×18 at 0.8166 0.6333 0.0508
F ×18 at 0.1111 0.8889 0.2220
F ×18 at 0.2978 0.1489 0.1342
F ×18 at 0.4441 0.8882 0.2773
F ×18 at 0.6667 0.0017 0.3333
F ×18 at 0.1111 0.8889 0.0275
F ×18 at 0.7022 0.8511 0.3009
F ×18 at 0.3333 0.3351 0.1667
F ×6 at 0.0000 0.0000 0.1530
F ×18 at 0.5536 0.7768 0.1942
F ×18 at 0.9657 0.4829 0.2175
F ×6 at 0.0000 0.0000 0.3195
F ×6 at 0.6667 0.3333 0.0691
F ×6 at 0.0000 0.0000 0.0971
Volume 188.6 Å³ per formula unit, formation energy -59.53 eV per formula unit